# GOs, G = Ti, Zr and Hf, space group Pm-3m (No. 221) (computed, from a machine-learned potential, ±0.05 eV/atom)

| compound | a (Å) | G–Os distance (Å) | energy of formation (eV/atom) |
| --- | --- | --- | --- |
| TiOs | 3.075 | 2.66 | −0.676 |
| ZrOs | 3.257 | 2.82 | −0.571 |
| HfOs | 3.232 | 2.80 | −0.731 |


# Z2OsAg, Z = Pm, Dy, Er and Lu, space group Fm-3m (No. 225) (±0.05 eV per atom)

compound	a (Å)	Z–Ag distance (Å)	energy of formation (eV per formula unit)
Pm2OsAg	7.080	3.07	-0.58
Dy2OsAg	6.930	3.00	-0.98
Er2OsAg	6.874	2.98	-1.14
Lu2OsAg	6.797	2.94	-1.20